Relaxed crystal structures (computed, from a machine-learned potential, ±1.2 kcal/mol per atom)

Na2MoO6
Space group Pbca (No. 61), 72 atoms in the conventional cell
Cell: a = 8.535 Å, b = 10.112 Å, c = 14.333 Å
Na ×8 at 0.6745 0.5167 0.0588; neighbours 6 O at 2.27–2.87 Å
Na ×8 at 0.8044 0.4001 0.8768; neighbours 5 O at 2.30–2.75 Å
Mo ×8 at 0.5487 0.2037 0.9799; neighbours 4 O at 1.75–1.79 Å
O ×8 at 0.5593 0.3735 0.9453; neighbours 1 Mo at 1.79 Å, 3 Na at 2.28–2.39 Å
O ×8 at 0.5612 0.1819 0.1014; neighbours 1 Mo at 1.76 Å, 2 Na at 2.36–2.87 Å
O ×8 at 0.7040 0.1167 0.9255; neighbours 1 Mo at 1.77 Å, 2 Na at 2.30–2.40 Å
O ×8 at 0.3666 0.1381 0.9470; neighbours 1 Mo at 1.75 Å, 2 Na at 2.27–2.61 Å
O ×8 at 0.0708 0.9317 0.2375; neighbours 1 O at 1.20 Å
O ×8 at 0.5649 0.4631 0.2306; neighbours 1 O at 1.20 Å, 2 Na at 2.69–2.75 Å
Volume 154.6 Å³ per formula unit, formation energy -334 kcal/mol

HoZnSi
Space group P-6m2 (No. 187), 3 atoms in the conventional cell
Cell: a = 4.088 Å, c = 3.971 Å
Ho ×1 at 0.6667 0.3333 0.0000; neighbours 6 Zn at 3.08 Å, 6 Si at 3.08 Å, 8 Ho at 3.97–4.09 Å
Zn ×1 at 0.3333 0.6667 0.5000; neighbours 3 Si at 2.36 Å, 6 Ho at 3.08 Å
Si ×1 at 0.0000 0.0000 0.5000; neighbours 3 Zn at 2.36 Å, 6 Ho at 3.08 Å
Volume 57.5 Å³ per formula unit, formation energy -45 kcal/mol
Same arrangement of atoms: BeTaB, SmCuGe, PrNiSb, CeNiSb

Ge2N2O
Space group I4_1/amd (No. 141), 80 atoms in the conventional cell, origin choice 2
Cell: a = 5.766 Å, c = 24.524 Å
Ge ×8 at 0.0000 0.5000 0.0000; neighbours 2 O at 1.90 Å, 4 N at 1.98 Å, 4 Ge at 2.87 Å
Ge ×16 at 0.2504 0.2500 0.0821; neighbours 2 O at 1.91 Å, 4 N at 1.98–1.99 Å, 3 Ge at 2.87 Å
Ge ×8 at 0.5000 0.2500 0.2939; neighbours 4 N at 1.86–1.88 Å
N ×16 at 0.2357 0.2500 0.0009; neighbours 4 Ge at 1.88–1.99 Å
N ×16 at 0.2648 0.2500 0.1625; neighbours 4 Ge at 1.86–1.98 Å
O ×16 at 0.2840 0.7500 0.1731; neighbours 3 Ge at 1.90 Å
Volume 51.0 Å³ per formula unit, formation energy -74 kcal/mol

NaLaTiO4
Space group P4/nmm (No. 129), 14 atoms in the conventional cell, origin choice 2
Cell: a = 3.753 Å, c = 13.001 Å
Na ×2 at 0.7500 0.7500 0.5847; neighbours 9 O at 2.28–2.95 Å
La ×2 at 0.2500 0.2500 0.1109; neighbours 9 O at 2.38–2.70 Å
Ti ×2 at 0.7500 0.7500 0.2760; neighbours 6 O at 1.73–2.65 Å
O ×2 at 0.2500 0.2500 0.9275; neighbours 5 La at 2.38–2.70 Å, 1 Ti at 2.65 Å
O ×2 at 0.2500 0.2500 0.5906; neighbours 1 Ti at 1.73 Å, 5 Na at 2.28–2.65 Å
O ×4 at 0.2500 0.7500 0.2405; neighbours 2 Ti at 1.93 Å, 2 La at 2.52 Å, 2 Na at 2.95 Å
Volume 91.6 Å³ per formula unit, formation energy -526 kcal/mol
Same arrangement of atoms: NaPrTiO4, NaSmTiO4, NaGdTiO4, NaNdTiO4

Li4Mn5Fe4O18
Space group Pbam (No. 55), 62 atoms in the conventional cell
Cell: a = 8.965 Å, b = 23.967 Å, c = 2.846 Å
Li ×4 at 0.6890 0.9890 0.0000; neighbours 5 O at 2.08–2.10 Å
Li ×4 at 0.6787 0.2010 0.0000; neighbours 5 O at 2.23–2.27 Å
Mn ×2 at 0.5000 0.5000 0.0000; neighbours 6 O at 1.90 Å
Mn ×4 at 0.4849 0.1019 0.0000; neighbours 6 O at 1.84–1.98 Å
Mn ×4 at 0.6762 0.8116 0.5000; neighbours 6 O at 1.88–1.94 Å
Fe ×4 at 0.4817 0.3071 0.0000; neighbours 5 O at 1.94–1.96 Å
Fe ×4 at 0.6712 0.5864 0.5000; neighbours 6 O at 1.94–2.11 Å
O ×4 at 0.4774 0.4211 0.0000; neighbours 1 Mn at 1.90 Å, 2 Fe at 1.96 Å
O ×4 at 0.5711 0.9436 0.5000; neighbours 2 Mn at 1.86 Å, 2 Li at 2.08 Å
O ×4 at 0.5237 0.1572 0.5000; neighbours 3 Mn at 1.94–1.98 Å, 2 Li at 2.25 Å
O ×4 at 0.6520 0.6671 0.5000; neighbours 3 Fe at 1.94–1.96 Å, 2 Li at 2.23 Å
O ×4 at 0.6293 0.7625 0.0000; neighbours 2 Mn at 1.89 Å, 1 Fe at 1.94 Å, 1 Li at 2.27 Å
O ×4 at 0.6425 0.4992 0.5000; neighbours 2 Mn at 1.91 Å, 2 Li at 2.09 Å, 1 Fe at 2.11 Å
O ×4 at 0.6236 0.2880 0.5000; neighbours 1 Mn at 1.88 Å, 2 Fe at 1.96 Å
O ×4 at 0.7090 0.8618 0.0000; neighbours 3 Mn at 1.89–1.94 Å
O ×4 at 0.6786 0.0764 0.0000; neighbours 1 Mn at 1.84 Å, 2 Fe at 1.97 Å, 1 Li at 2.10 Å
Volume 305.7 Å³ per formula unit, formation energy -1335 kcal/mol

C4NCl2
Space group P2_1/c (No. 14), 56 atoms in the conventional cell
Cell: a = 6.297 Å, b = 6.113 Å, c = 24.220 Å, β = 96.35 °
C ×4 at 0.8566 0.8402 0.1076; neighbours 2 C at 1.40 Å, 1 Cl at 1.70 Å
C ×4 at 0.6638 0.6464 0.4280; neighbours 1 N at 1.16 Å, 1 C at 1.43 Å
C ×4 at 0.9090 0.7166 0.3587; neighbours 2 C at 1.39 Å, 1 Cl at 1.71 Å
C ×4 at 0.7969 0.9702 0.1507; neighbours 2 C at 1.40 Å, 1 Cl at 1.71 Å
C ×4 at 0.8475 0.5878 0.4017; neighbours 3 C at 1.39–1.43 Å
C ×4 at 0.0355 0.8995 0.0818; neighbours 2 C at 1.40 Å, 1 Cl at 1.70 Å
C ×4 at 0.0874 0.6587 0.3326; neighbours 3 C at 1.39–1.43 Å
C ×4 at 0.1495 0.7883 0.2881; neighbours 1 N at 1.16 Å, 1 C at 1.43 Å
N ×4 at 0.7987 0.3921 0.2481; neighbours 1 C at 1.16 Å
N ×4 at 0.5126 0.6958 0.4483; neighbours 1 C at 1.16 Å
Cl ×4 at 0.7622 0.9415 0.3369; neighbours 1 C at 1.71 Å
Cl ×4 at 0.1186 0.7429 0.0300; neighbours 1 C at 1.70 Å
Cl ×4 at 0.7132 0.6128 0.0866; neighbours 1 C at 1.70 Å
Cl ×4 at 0.5826 0.9026 0.1845; neighbours 1 C at 1.71 Å
Volume 115.8 Å³ per formula unit, formation energy 23 kcal/mol